Relaxed crystal structures (calculated, ±3 kJ/mol per atom)

Li3Fe2F9
Space group P2_1/c (No. 14), 56 atoms in the conventional cell
Cell: a = 7.499 Å, b = 8.422 Å, c = 12.871 Å, β = 120.82 °
Li ×4; neighbours 5 F at 1.85–2.16 Å
Li ×4; neighbours 5 F at 1.83–2.09 Å
Li ×4; neighbours 4 F at 1.83–2.02 Å
Fe ×4; neighbours 6 F at 1.81–2.04 Å
Fe ×4; neighbours 6 F at 1.83–2.13 Å
F ×4; neighbours 2 Fe at 2.00–2.04 Å, 1 Li at 2.16 Å
F ×4; neighbours 1 Fe at 1.88 Å, 2 Li at 1.91–2.02 Å
F ×4; neighbours 2 Li at 1.85–1.92 Å, 1 Fe at 1.88 Å
F ×4; neighbours 1 Fe at 1.81 Å, 1 Li at 1.83 Å
F ×4; neighbours 1 Fe at 1.87 Å, 2 Li at 1.90 Å
F ×4; neighbours 2 Fe at 2.00–2.03 Å, 1 Li at 2.09 Å
F ×4; neighbours 3 Li at 1.90–2.05 Å, 1 Fe at 1.91 Å
F ×4; neighbours 1 Li at 1.83 Å, 1 Fe at 1.83 Å
F ×4; neighbours 1 Li at 1.86 Å, 2 Fe at 1.94–2.13 Å
Volume 174.5 Å³ per formula unit, formation energy -3777 kJ/mol

LiFeF3
Space group C222_1 (No. 20), 20 atoms in the conventional cell
Cell: a = 4.969 Å, b = 8.671 Å, c = 4.710 Å
Li ×4; neighbours 6 F at 1.96 Å
Fe ×4; neighbours 6 F at 2.06–2.08 Å
F ×8; neighbours 2 Li at 1.97 Å, 2 Fe at 2.06–2.08 Å
F ×4; neighbours 2 Li at 1.96 Å, 2 Fe at 2.08 Å
Volume 50.7 Å³ per formula unit, formation energy -1318 kJ/mol